Bond lengths by coordination number (computed)

| bond | neighbours | average length, median (Å) | average length, middle 80% (Å) | crystals | example |
| --- | --- | --- | --- | --- | --- |
| Ta(III)–N | 3 | 1.95 | 1.94–2.04 | 4 | TaN |

* * *

- W(III)–N: neighbours 3, average length, median 1.87 Å, average length, middle 80% 1.86–1.88 Å, crystals 4, example Sr3WN3

* * *

| bond | neighbours | average length, median (Å) | average length, middle 80% (Å) | crystals | example |
| --- | --- | --- | --- | --- | --- |
| Er–F | 6 | 2.16 | 2.14–2.42 | 7 | BeErNF6 |
| Er–F | 8 | 2.26 | 2.25–2.28 | 20 | BaEr2F8 |
| Er–F | 9 | 2.31 | 2.26–2.38 | 5 | Pb4Er3F17 |

* * *

| bond | neighbours | average length, median (Å) | average length, middle 80% (Å) | crystals | example |
| --- | --- | --- | --- | --- | --- |
| Ir(IV)–N | 4 | 1.98 | 1.95–1.99 | 10 | Ba4IrN4 |

* * *

bond  neighbours  average length, median (Å)  average length, middle 80% (Å)  crystals  example
Nd–F  6           2.24                        2.23–2.26                       15        Cs2LiNdF6
Nd–F  8           2.36                        2.34–2.36                       6         Ba4Nd3F17
Nd–F  9           2.39                        2.36–2.42                       10        K2Na2NdF7
Nd–F  11          2.52                        2.40–2.53                       6         Pb7NdF17

* * *

bond,neighbours,"average length, median (Å)","average length, middle 80% (Å)",crystals,example
Nd(III)–F,6,2.24,2.23–2.26,13,Rb3NdF6
Nd(III)–F,8,2.36,2.34–2.36,6,NdZr2F11
Nd(III)–F,9,2.39,2.36–2.49,7,NaNdF4